Crystal structures (calculated, ±0.05 eV/atom)

BaCaDy2F10
Space group P1 (No. 1), 14 atoms in the conventional cell
Cell: a = 5.481 Å, b = 5.548 Å, c = 6.139 Å, α = 91.87 °, β = 90.02 °, γ = 90.69 °
Ba ×1 at 0.9602 0.0133 0.0026; neighbours 12 F at 2.52–3.31 Å
Ca ×1 at 0.4246 0.4986 0.9962; neighbours 7 F at 2.32–2.76 Å
Dy ×1 at 0.4596 0.0456 0.5438; neighbours 9 F at 2.22–2.65 Å
Dy ×1 at 0.9619 0.5342 0.4593; neighbours 9 F at 2.23–2.46 Å
F ×1 at 0.6598 0.3893 0.6949; neighbours 1 Ca at 2.32 Å, 2 Dy at 2.35 Å, 1 Ba at 3.31 Å
F ×1 at 0.1798 0.8500 0.3344; neighbours 2 Dy at 2.25–2.26 Å, 1 Ba at 2.56 Å
F ×1 at 0.0052 0.5151 0.0681; neighbours 1 Ca at 2.34 Å, 1 Dy at 2.41 Å, 2 Ba at 2.81 Å
F ×1 at 0.4679 0.0795 0.9340; neighbours 1 Ca at 2.36 Å, 1 Dy at 2.40 Å, 2 Ba at 2.76–2.84 Å
F ×1 at 0.2576 0.7248 0.7148; neighbours 1 Ca at 2.36 Å, 2 Dy at 2.36–2.46 Å, 1 Ba at 2.87 Å
F ×1 at 0.2979 0.3252 0.3165; neighbours 2 Dy at 2.30–2.34 Å, 1 Ca at 2.32 Å, 1 Ba at 3.14 Å
F ×1 at 0.6430 0.7194 0.2666; neighbours 1 Ca at 2.35 Å, 2 Dy at 2.37–2.65 Å, 1 Ba at 2.90 Å
F ×1 at 0.7599 0.2059 0.3340; neighbours 2 Dy at 2.23–2.28 Å, 1 Ba at 2.52 Å
F ×1 at 0.7817 0.8405 0.6507; neighbours 2 Dy at 2.22–2.27 Å, 1 Ba at 2.53 Å
F ×1 at 0.1410 0.2588 0.6842; neighbours 2 Dy at 2.28–2.32 Å, 1 Ba at 2.61 Å, 1 Ca at 2.76 Å
Volume 186.6 Å³ per formula unit, formation energy -4.296 eV/atom

---

LiAg
Space group I4_1/amd (No. 141), 8 atoms in the conventional cell, origin choice 2
Cell: a = 4.643 Å, c = 6.044 Å
Li ×4 at 0.5000 0.2500 0.1250; neighbours 4 Li at 2.77 Å, 10 Ag at 2.77–3.28 Å
Ag ×4 at 0.0000 0.7500 0.1250; neighbours 10 Li at 2.77–3.28 Å, 4 Ag at 2.77 Å
Volume 32.6 Å³ per formula unit, formation energy -0.122 eV/atom